# Relaxed crystal structures (computed, machine-learned potential, ±4 kJ/mol per atom)

### LiUI6
Space group C2 (No. 5), 16 atoms in the conventional cell
Cell: a = 7.228 Å, b = 12.506 Å, c = 7.158 Å, β = 108.85 °
Li ×2 at 0.0000 0.8533 0.5000
U ×2 at 0.0000 0.9988 0.0000
I ×4 at 0.2432 0.4984 0.2415
I ×4 at 0.2595 0.3320 0.7483
I ×4 at 0.2576 0.6605 0.7496
Volume 306.2 Å³ per formula unit, formation energy -790 kJ/mol

### Li2ZnI4
Space group Pnma (No. 62), 28 atoms in the conventional cell
Cell: a = 14.614 Å, b = 8.448 Å, c = 6.941 Å
Li ×4 at 0.5000 0.0000 0.5000
Li ×4 at 0.2374 0.7500 0.4985
Zn ×4 at 0.4139 0.7500 0.0964
I ×4 at 0.4117 0.7500 0.7246
I ×4 at 0.0778 0.7500 0.2489
I ×8 at 0.3328 0.9953 0.2533
Volume 214.2 Å³ per formula unit, formation energy -759 kJ/mol

### LuI3
Space group P6_3/mmc (No. 194), 8 atoms in the conventional cell
Cell: a = 10.484 Å, c = 3.899 Å
Lu ×2 at 0.3333 0.6667 0.7500
I ×6 at 0.2090 0.4180 0.2500
Volume 185.6 Å³ per formula unit, formation energy -558 kJ/mol